## Crystal structures of MgMnBiO5 (calculated, from a machine-learned potential, ±7 meV/atom)

a) P2_1/c, 107.5 Å³ per formula unit, energy above the lowest 0 meV/atom; a = 5.256 Å, b = 11.514 Å, c = 7.730 Å, β = 113.2 °
   Mg (0.445, 0.919, 0.822): 6 O at 2.03–2.14 Å
   Mn (0.805, 0.649, 0.024): 4 O at 1.69–1.71 Å
   Bi (0.931, 0.099, 0.822): 6 O at 2.15–2.67 Å
   O (0.269, 0.075, 0.678): 1 Mn at 1.69 Å, 1 Mg at 2.12 Å, 1 Bi at 2.45 Å
   O (0.704, 0.927, 0.673): 1 Mn at 1.69 Å, 1 Mg at 2.10 Å, 1 Bi at 2.37 Å
   O (0.852, 0.177, 0.376): 1 Mn at 1.69 Å, 1 Mg at 2.03 Å, 1 Bi at 2.67 Å
   O (0.236, 0.526, 0.483): 2 Mg at 2.06–2.14 Å, 2 Bi at 2.15–2.20 Å
   O (0.318, 0.289, 0.509): 1 Mn at 1.71 Å, 1 Mg at 2.06 Å, 1 Bi at 2.36 Å
b) Pbca, 101.0 Å³ per formula unit, energy above the lowest 37 meV/atom; a = 5.115 Å, b = 15.169 Å, c = 10.417 Å
   Mg (0.006, 0.451, 0.363): 6 O at 2.05–2.22 Å
   Mn (0.479, 0.591, 0.397): 4 O at 1.68–1.74 Å
   Bi (0.495, 0.227, 0.860): 5 O at 2.11–2.56 Å
   O (0.445, 0.695, 0.336): 1 Mn at 1.71 Å, 2 Bi at 2.37–2.56 Å
   O (0.814, 0.060, 0.045): 1 Mn at 1.69 Å, 2 Mg at 2.12–2.14 Å
   O (0.803, 0.151, 0.781): 1 Mg at 2.05 Å, 2 Bi at 2.11 Å
   O (0.147, 0.520, 0.193): 1 Mn at 1.68 Å, 2 Mg at 2.17 Å
   O (0.676, 0.885, 0.030): 1 Mn at 1.74 Å, 1 Mg at 2.22 Å, 1 Bi at 2.23 Å

## Crystal structures of Mg6MnBiO8 (±10 kJ/mol)

A) Pm, 192.2 Å³ per formula unit, relative energy 0.0 kJ/mol; a = 4.094 Å, b = 4.128 Å, c = 11.376 Å, β = 91.9 °
   Mg: 5 to 6 O at 2.04–2.23 Å
   Mn: 5 O at 2.08–2.19 Å
   Bi: 3 O at 2.19–2.29 Å
   O: 0 to 6 Mg at 2.04–2.23 Å, 0 to 2 Mn at 2.08–2.19 Å, 0 to 2 Bi at 2.19–2.29 Å

B) Pm, 192.8 Å³ per formula unit, relative energy 52.0 kJ/mol; a = 4.164 Å, b = 4.153 Å, c = 11.195 Å, β = 95.3 °
   Mg: 5 to 6 O at 2.00–2.33 Å
   Mn: 6 O at 2.08–2.26 Å
   Bi: 4 O at 2.19–2.58 Å
   O: 3 to 6 Mg at 2.00–2.33 Å, 0 to 2 Mn at 2.08–2.26 Å, 0 to 2 Bi at 2.19–2.58 Å

## Crystal structures of Mn7BiO12 (±7 meV/atom)

1) P1, 207.0 Å³ per formula unit, relative energy 0 meV/atom; a = 6.402 Å, b = 6.426 Å, c = 6.497 Å, α = 108.9 °, β = 108.7 °, γ = 110.4 °
   Mn: 5 to 6 O at 1.86–2.69 Å
   Bi: 10 O at 2.29–2.92 Å
   O: 3 to 4 Mn at 1.86–2.69 Å, 0 to 1 Bi at 2.29–2.92 Å

2) Cm, 206.8 Å³ per formula unit, relative energy 0 meV/atom; a = 10.538 Å, b = 7.314 Å, c = 7.519 Å, β = 134.4 °
   Mn: 4 to 6 O at 1.88–2.67 Å
   Bi: 9 O at 2.28–2.89 Å
   O: 3 to 4 Mn at 1.88–2.67 Å, 0 to 1 Bi at 2.28–2.89 Å

## Crystal structures of MgMn3BiO8 (±8 kJ/mol)

A) C2/m, 165.1 Å³ per formula unit, relative energy 0.0 kJ/mol
   Mg: 6 O at 2.04–2.11 Å
   Mn: 6 O at 1.93–2.17 Å
   Mn: 6 O at 1.90–1.93 Å
   Bi: 6 O at 2.38 Å
   O: 2 Mn at 1.92 Å, 1 Mg at 2.04 Å, 1 Bi at 2.38 Å
   O: 2 Mn at 1.93 Å, 1 Mg at 2.11 Å, 1 Bi at 2.38 Å
   O: 3 Mn at 1.90–2.17 Å
B) R3m, 222.6 Å³ per formula unit, relative energy 457.7 kJ/mol
   Mg: 3 O at 1.92 Å
   Mn: 6 O at 1.89–2.01 Å
   Bi: 3 O at 2.04 Å
   O: 2 Mn at 2.01 Å, 1 Bi at 2.04 Å
   O: 3 Mn at 1.92 Å
   O: 2 Mn at 1.89 Å, 1 Mg at 1.92 Å
   O: 3 Mn at 1.93 Å
C) C2/m, 161.9 Å³ per formula unit, relative energy 175.8 kJ/mol
   Mg: 6 O at 2.12–2.15 Å
   Mn: 6 O at 2.13–2.29 Å
   Mn: 6 O at 1.91–1.95 Å
   Bi: 6 O at 2.13–2.16 Å
   O: 2 Mn at 1.91–2.29 Å, 1 Mg at 2.12 Å, 1 Bi at 2.13 Å
   O: 2 Mn at 1.95 Å, 1 Bi at 2.16 Å
   O: 3 Mn at 1.94–2.13 Å, 1 Mg at 2.15 Å

## Crystal structures of Mn3Bi (±7 meV/atom)

1) Cmmm, 76.4 Å³ per formula unit, relative energy 105 meV/atom; a = 5.841 Å, b = 8.184 Å, c = 3.197 Å
   Mn (0.000, 0.500, 0.500): 2 Bi at 2.92 Å, 10 Mn at 2.98–3.20 Å
   Mn (0.250, 0.750, 0.000): 8 Mn at 2.92–3.20 Å, 4 Bi at 2.98 Å
   Bi (0.500, 0.500, 0.500): 10 Mn at 2.92–2.98 Å, 2 Bi at 3.20 Å

2) I4/mmm, 72.2 Å³ per formula unit, relative energy 0 meV/atom; a = 4.072 Å, c = 8.706 Å
   Mn (0.500, 0.000, 0.250): 8 Mn at 2.88–2.98 Å, 4 Bi at 2.98 Å
   Mn (0.000, 0.000, 0.500): 4 Bi at 2.88 Å, 8 Mn at 2.98 Å
   Bi (0.000, 0.000, 0.000): 12 Mn at 2.88–2.98 Å

## Relaxed crystal structures (±0.05 eV/atom)

### NaSrMnBiO6
Space group F-43m (No. 216), 40 atoms in the conventional cell
Cell: a = 7.852 Å
Na ×4 at 0.7500 0.2500 0.7500; neighbours 12 O at 2.78 Å
Sr ×4 at 0.2500 0.2500 0.7500; neighbours 12 O at 2.78 Å
Mn ×4 at 0.5000 0.0000 0.0000; neighbours 6 O at 1.89 Å
Bi ×4 at 0.5000 0.5000 0.0000; neighbours 6 O at 2.04 Å
O ×24 at 0.7405 0.0000 0.0000; neighbours 1 Mn at 1.89 Å, 1 Bi at 2.04 Å, 2 Sr at 2.78 Å, 2 Na at 2.78 Å
Volume 121.0 Å³ per formula unit, formation energy -1.764 eV/atom
Same arrangement of atoms: KTbEuGeO6, BaSrGdCrO6, KLaFeWO6, KLaZrSnO6

### NaMnBiWO6
Space group R3 (No. 146), 30 atoms in the conventional cell
Cell: a = 5.676 Å, c = 13.786 Å
Na ×3 at 0.0000 0.0000 0.7718; neighbours 6 O at 2.42–2.51 Å
Mn ×3 at 0.0000 0.0000 0.0106; neighbours 6 O at 2.08–2.29 Å
Bi ×3 at 0.0000 0.0000 0.2898; neighbours 6 O at 2.16–2.61 Å
W ×3 at 0.0000 0.0000 0.5084; neighbours 6 O at 1.81–2.08 Å
O ×9 at 0.1000 0.7812 0.5699; neighbours 1 W at 1.81 Å, 1 Mn at 2.29 Å, 1 Na at 2.51 Å, 1 Bi at 2.61 Å
O ×9 at 0.9389 0.2276 0.4031; neighbours 1 W at 2.08 Å, 1 Mn at 2.08 Å, 1 Bi at 2.16 Å, 1 Na at 2.42 Å
Volume 128.2 Å³ per formula unit, formation energy -1.978 eV/atom
Same arrangement of atoms: NaCaCeSbO6

### Nd3MnBi5
Space group P6_3/mcm (No. 193), 18 atoms in the conventional cell
Cell: a = 9.523 Å, c = 6.377 Å
Nd ×6 at 0.3802 0.3802 0.2500; neighbours 9 Bi at 3.21–3.42 Å, 6 Nd at 3.92–4.82 Å, 2 Mn at 3.96 Å
Mn ×2 at 0.0000 0.0000 0.5000; neighbours 6 Bi at 2.95 Å, 2 Mn at 3.19 Å, 6 Nd at 3.96 Å
Bi ×4 at 0.3333 0.6667 0.5000; neighbours 2 Bi at 3.19 Å, 6 Nd at 3.38 Å
Bi ×6 at 0.0000 0.7390 0.7500; neighbours 2 Mn at 2.95 Å, 5 Nd at 3.21–3.42 Å
Volume 250.4 Å³ per formula unit, formation energy -0.811 eV/atom
Same arrangement of atoms: U3TiSb5, Sm3HfSb5, Pr3MnBi5, Nd3ZrSb5

### Mn5Ni2Bi4
Space group F-43m (No. 216), 88 atoms in the conventional cell
Cell: a = 12.101 Å
Mn ×16 at 0.0853 0.4147 0.0853; neighbours 3 Ni at 2.57 Å, 4 Bi at 2.85–3.45 Å, 6 Mn at 2.92–3.00 Å
Mn ×24 at 0.2500 0.2500 0.0007; neighbours 2 Ni at 2.65 Å, 2 Mn at 3.00 Å, 6 Bi at 3.02–3.06 Å
Ni ×16 at 0.3788 0.6212 0.3788; neighbours 6 Mn at 2.57–2.65 Å, 4 Bi at 2.70–2.89 Å
Bi ×4 at 0.2500 0.2500 0.2500; neighbours 10 Mn at 3.02–3.45 Å
Bi ×4 at 0.2500 0.7500 0.2500; neighbours 4 Ni at 2.70 Å, 6 Mn at 3.03 Å
Bi ×24 at 0.0000 0.0000 0.7872; neighbours 6 Mn at 2.85–3.06 Å, 2 Ni at 2.89 Å, 4 Bi at 3.64 Å
Volume 221.5 Å³ per formula unit, formation energy -0.024 eV/atom
Same arrangement of atoms: Mn5Pd2Bi4

### NiMnBi2O6
Space group P2_1/c (No. 14), 20 atoms in the conventional cell
Cell: a = 5.321 Å, b = 5.586 Å, c = 9.297 Å, β = 124.57 °
Mn ×2 at 0.5000 0.5000 0.5000; neighbours 6 O at 1.91 Å
Ni ×2 at 0.0000 0.0000 0.5000; neighbours 6 O at 2.04–2.08 Å
Bi ×4 at 0.7628 0.5527 0.2554; neighbours 8 O at 2.27–2.70 Å
O ×4 at 0.2651 0.7157 0.9537; neighbours 1 Mn at 1.91 Å, 1 Ni at 2.08 Å, 3 Bi at 2.39–2.70 Å
O ×4 at 0.8338 0.6872 0.5358; neighbours 1 Mn at 1.92 Å, 1 Ni at 2.07 Å, 3 Bi at 2.33–2.70 Å
O ×4 at 0.6527 0.9722 0.2415; neighbours 1 Mn at 1.91 Å, 1 Ni at 2.04 Å, 2 Bi at 2.27–2.40 Å
Volume 113.8 Å³ per formula unit, formation energy -1.410 eV/atom

### Mn7BiO12
Space group Cm (No. 8), 40 atoms in the conventional cell
Cell: a = 10.538 Å, b = 7.314 Å, c = 7.519 Å, β = 134.45 °
Mn ×2 at 0.4940 0.0000 0.4871; neighbours 6 O at 1.91–2.64 Å
Mn ×2 at 0.5039 0.0000 0.0019; neighbours 5 O at 1.91–2.67 Å
Mn ×2 at 0.9985 0.0000 0.5046; neighbours 4 O at 1.89–1.92 Å
Mn ×4 at 0.7582 0.2392 0.0005; neighbours 6 O at 1.88–2.18 Å
Mn ×4 at 0.7446 0.7482 0.4965; neighbours 6 O at 1.89–2.16 Å
Bi ×2 at 0.5223 0.5000 0.9822; neighbours 9 O at 2.28–2.89 Å
O ×2 at 0.1813 0.5000 0.8430; neighbours 3 Mn at 1.91–1.94 Å
O ×2 at 0.6730 0.0000 0.4803; neighbours 4 Mn at 1.92–2.67 Å, 1 Bi at 2.89 Å
O ×2 at 0.2959 0.0000 0.1218; neighbours 3 Mn at 1.97–2.03 Å, 1 Bi at 2.28 Å
O ×2 at 0.8088 0.5000 0.4833; neighbours 3 Mn at 1.93–1.96 Å, 1 Bi at 2.72 Å
O ×4 at 0.8308 0.3099 0.8428; neighbours 3 Mn at 1.88–2.11 Å, 1 Bi at 2.71 Å
O ×4 at 0.9855 0.8274 0.6835; neighbours 3 Mn at 1.92–2.18 Å, 1 Bi at 2.36 Å
O ×4 at 0.6770 0.1903 0.1572; neighbours 3 Mn at 1.91–2.16 Å, 1 Bi at 2.55 Å
O ×4 at 0.5121 0.6823 0.3400; neighbours 4 Mn at 1.89–2.64 Å
Volume 206.8 Å³ per formula unit, formation energy -1.911 eV/atom

## Crystal structures of Mn3BiO8 (±7 meV/atom)

A) P4_332, 149.3 Å³ per formula unit, energy above the lowest 0 meV/atom; a = 8.422 Å
   Mn (0.098, 0.152, 0.625): 6 O at 1.89–1.91 Å
   Bi (0.125, 0.875, 0.375): 6 O at 2.28 Å
   O (0.072, 0.139, 0.402): 2 Mn at 1.89 Å, 1 Bi at 2.28 Å
   O (0.127, 0.627, 0.873): 3 Mn at 1.91 Å

B) R-3m, 148.8 Å³ per formula unit, energy above the lowest 13 meV/atom; a = 5.649 Å, c = 16.154 Å
   Mn (0.333, 0.167, 0.667): 6 O at 1.90 Å
   Bi (0.667, 0.333, 0.833): 6 O at 2.24 Å
   O (0.510, 0.490, 0.732): 2 Mn at 1.90 Å, 1 Bi at 2.24 Å
   O (0.000, 0.000, 0.728): 3 Mn at 1.91 Å

## Crystal structures of MnBiO3

1) P2_1/c, 64.7 Å³ per formula unit, relative energy 84 meV/atom; a = 10.012 Å, b = 5.399 Å, c = 10.840 Å, β = 118.0 °
   Mn: 4 to 6 O at 1.87–2.58 Å
   Bi: 6 to 7 O at 2.14–2.89 Å
   O: 1 to 2 Mn at 1.87–2.58 Å, 1 to 3 Bi at 2.14–2.89 Å
2) Pmn2_1, 61.2 Å³ per formula unit, relative energy 6 meV/atom; a = 15.211 Å, b = 5.639 Å, c = 11.417 Å
   Mn: 6 O at 1.89–2.22 Å
   Bi: 6 to 8 O at 2.18–2.91 Å
   O: 2 Mn at 1.89–2.22 Å, 1 to 3 Bi at 2.18–2.91 Å
3) Pnma, 59.4 Å³ per formula unit, relative energy 12 meV/atom; a = 5.647 Å, b = 7.589 Å, c = 5.543 Å
   Mn: 6 O at 1.91–2.21 Å
   Bi: 8 O at 2.26–2.78 Å
   O: 2 Mn at 1.91–2.21 Å, 2 to 3 Bi at 2.26–2.78 Å
4) C2/c, 61.2 Å³ per formula unit, relative energy 0 meV/atom; a = 9.505 Å, b = 5.592 Å, c = 9.827 Å, β = 110.5 °
   Mn: 6 O at 1.90–2.22 Å
   Bi: 6 O at 2.21–2.87 Å
   O: 2 Mn at 1.90–2.22 Å, 2 Bi at 2.21–2.87 Å